Crystal structures (computed, ±0.03 eV/atom)

### CsSbS2
Space group P2_1/c (No. 14), 16 atoms in the conventional cell
Cell: a = 7.547 Å, b = 9.776 Å, c = 7.009 Å, β = 101.45 °
Cs ×4 at 0.8449 0.4308 0.7139; neighbours 9 S at 3.53–4.40 Å
Sb ×4 at 0.4012 0.1650 0.3490; neighbours 3 S at 2.37–2.58 Å
S ×4 at 0.8153 0.7462 0.9570; neighbours 2 Sb at 2.46–2.58 Å, 4 Cs at 3.53–3.62 Å
S ×4 at 0.3111 0.5668 0.8012; neighbours 1 Sb at 2.37 Å, 5 Cs at 3.57–4.40 Å
Volume 126.7 Å³ per formula unit, formation energy -0.870 eV/atom

### TlPbBiS3
Space group Imm2 (No. 44), 12 atoms in the conventional cell
Cell: a = 4.092 Å, b = 5.868 Å, c = 12.929 Å
Tl ×2 at 0.5000 0.5000 0.4932; neighbours 6 S at 2.95–3.18 Å
Bi ×2 at 0.5000 0.5000 0.1633; neighbours 6 S at 2.80–2.94 Å
Pb ×2 at 0.0000 0.0000 0.3322; neighbours 6 S at 2.83–3.13 Å
S ×2 at 0.0000 0.5000 0.0159; neighbours 2 Bi at 2.80 Å, 2 Tl at 2.95 Å, 2 Pb at 3.13 Å
S ×2 at 0.0000 0.5000 0.3144; neighbours 2 Bi at 2.83 Å, 2 Pb at 2.94 Å, 2 Tl at 3.09 Å
S ×2 at 0.5000 0.0000 0.1812; neighbours 2 Pb at 2.83 Å, 2 Bi at 2.94 Å, 2 Tl at 3.18 Å
Volume 155.2 Å³ per formula unit, formation energy -0.362 eV/atom

### NaMg14BO15
Space group Pm (No. 6), 31 atoms in the conventional cell
Cell: a = 4.249 Å, b = 8.140 Å, c = 8.530 Å, β = 90.42 °
Na ×1 at 0.0018 0.5000 0.0027; neighbours 6 O at 2.12–2.63 Å
Mg ×1 at 0.0008 0.5000 0.5015; neighbours 6 O at 2.05–2.12 Å
Mg ×1 at 0.0025 0.0000 0.4997; neighbours 5 O at 1.94–2.13 Å
Mg ×2 at 0.5062 0.2445 0.0004; neighbours 6 O at 2.03–2.30 Å
Mg ×2 at 0.5007 0.2514 0.5025; neighbours 6 O at 2.02–2.19 Å
Mg ×1 at 0.5023 0.5000 0.7552; neighbours 6 O at 2.05–2.16 Å
Mg ×1 at 0.5116 0.0000 0.7503; neighbours 4 O at 2.02–2.08 Å
Mg ×1 at 0.4988 0.5000 0.2475; neighbours 6 O at 2.05–2.17 Å
Mg ×1 at 0.4954 0.0000 0.2516; neighbours 6 O at 2.02–2.26 Å
Mg ×2 at 0.0025 0.2507 0.7506; neighbours 5 O at 2.03–2.15 Å
Mg ×2 at 0.9979 0.2424 0.2533; neighbours 6 O at 1.98–2.29 Å
B ×1 at 0.0866 0.0000 0.9516; neighbours 3 O at 1.44–1.55 Å
O ×1 at 0.0026 0.5000 0.7437; neighbours 5 Mg at 2.03–2.13 Å, 1 Na at 2.21 Å
O ×1 at 0.9988 0.5000 0.2610; neighbours 5 Mg at 2.05–2.13 Å, 1 Na at 2.20 Å
O ×1 at 0.9962 0.0000 0.2724; neighbours 5 Mg at 1.94–2.13 Å
O ×2 at 0.5032 0.2482 0.7540; neighbours 6 Mg at 2.02–2.15 Å
O ×2 at 0.4977 0.2477 0.2463; neighbours 6 Mg at 2.02–2.19 Å
O ×1 at 0.5015 0.5000 0.0008; neighbours 4 Mg at 2.08–2.10 Å, 2 Na at 2.12 Å
O ×1 at 0.4188 0.0000 0.9890; neighbours 1 B at 1.44 Å, 4 Mg at 2.03–2.26 Å
O ×1 at 0.5008 0.5000 0.5014; neighbours 6 Mg at 2.02–2.17 Å
O ×1 at 0.5024 0.0000 0.5088; neighbours 6 Mg at 2.05–2.19 Å
O ×2 at 0.9805 0.1767 0.9926; neighbours 1 B at 1.55 Å, 4 Mg at 2.09–2.30 Å, 1 Na at 2.63 Å
O ×2 at 0.0008 0.2480 0.5068; neighbours 6 Mg at 2.02–2.16 Å
Volume 295.0 Å³ per formula unit, formation energy -2.816 eV/atom